Crystal structures (calculated, from a machine-learned potential, ±0.05 eV per atom)

H3ClO5
Space group Pna2_1 (No. 33), 36 atoms in the conventional cell
Cell: a = 8.913 Å, b = 7.293 Å, c = 5.500 Å
H ×4 at 0.2751 0.1205 0.4616; neighbours 1 O at 0.99 Å
H ×4 at 0.7267 0.2984 0.1970; neighbours 1 O at 1.00 Å
H ×4 at 0.8546 0.4574 0.2172; neighbours 1 O at 0.99 Å
Cl ×4 at 0.0771 0.2022 0.7837; neighbours 4 O at 1.42–1.45 Å
O ×4 at 0.2023 0.0806 0.7379; neighbours 1 Cl at 1.45 Å
O ×4 at 0.9393 0.1061 0.7719; neighbours 1 Cl at 1.42 Å
O ×4 at 0.0795 0.3482 0.6040; neighbours 1 Cl at 1.45 Å
O ×4 at 0.5966 0.2146 0.0212; neighbours 1 Cl at 1.45 Å
O ×4 at 0.8114 0.3468 0.2964; neighbours 3 H at 0.99 Å
Volume 89.4 Å³ per formula unit, formation energy -4.66 eV per formula unit

MgTbAu
Space group P-62m (No. 189), 9 atoms in the conventional cell
Cell: a = 7.513 Å, c = 4.095 Å
Tb ×3 at 0.5875 0.0000 0.0000; neighbours 5 Au at 3.05–3.10 Å, 6 Mg at 3.28–3.39 Å, 6 Tb at 3.93–4.09 Å
Mg ×3 at 0.2462 0.0000 0.5000; neighbours 4 Au at 2.76–2.89 Å, 2 Mg at 3.20 Å, 6 Tb at 3.28–3.39 Å
Au ×2 at 0.3333 0.6667 0.5000; neighbours 3 Mg at 2.89 Å, 6 Tb at 3.05 Å
Au ×1 at 0.0000 0.0000 0.0000; neighbours 6 Mg at 2.76 Å, 3 Tb at 3.10 Å
Volume 66.7 Å³ per formula unit, formation energy -1.99 eV per formula unit
Same arrangement of atoms: YPdPb, NdPdIn, ErCuAl, YNiAl